## Relaxed crystal structures (calculated, ±0.04 eV/atom)

LiTi3P3O13
Space group P2_1/m (No. 11), 40 atoms in the conventional cell
Cell: a = 7.439 Å, b = 6.340 Å, c = 10.518 Å, β = 100.17 °
Li ×2 at 0.6022 0.2500 0.6367
Ti ×2 at 0.3630 0.7500 0.6960
Ti ×2 at 0.7838 0.7500 0.9494
Ti ×2 at 0.0000 0.0000 0.5000
P ×2 at 0.2324 0.7500 0.9826
P ×2 at 0.7256 0.7500 0.2723
P ×2 at 0.3043 0.2500 0.3777
O ×2 at 0.3468 0.2500 0.2402
O ×4 at 0.7169 0.0544 0.9375
O ×2 at 0.7737 0.7500 0.1400
O ×4 at 0.2019 0.0497 0.4027
O ×2 at 0.6657 0.2500 0.1334
O ×2 at 0.8594 0.2500 0.4005
O ×2 at 0.0254 0.7500 0.9258
O ×4 at 0.6114 0.5600 0.3012
O ×2 at 0.5004 0.2500 0.4557
O ×2 at 0.0961 0.2500 0.6227
Volume 244.1 Å³ per formula unit, formation energy -2.839 eV/atom

Li2FeCPO7
Space group P-1 (No. 2), 24 atoms in the conventional cell
Cell: a = 4.932 Å, b = 6.302 Å, c = 8.373 Å, α = 93.56 °, β = 97.10 °, γ = 92.80 °
Li ×2 at 0.7891 0.6685 0.9177
Li ×2 at 0.2865 0.9149 0.7409
Fe ×2 at 0.8093 0.2528 0.6624
P ×2 at 0.7397 0.7437 0.5816
C ×2 at 0.6605 0.2286 0.9360
O ×2 at 0.9131 0.2794 0.9169
O ×2 at 0.4238 0.7633 0.9281
O ×2 at 0.5033 0.1801 0.8032
O ×2 at 0.8947 0.9412 0.6747
O ×2 at 0.7628 0.5634 0.6969
O ×2 at 0.1394 0.3129 0.5720
O ×2 at 0.4345 0.7892 0.5431
Volume 128.7 Å³ per formula unit, formation energy -2.167 eV/atom

Na3V5Se10
Space group P1 (No. 1), 18 atoms in the conventional cell
Cell: a = 6.097 Å, b = 8.038 Å, c = 9.224 Å, α = 115.32 °, β = 107.72 °, γ = 91.29 °
Na ×1 at 0.7226 0.9235 0.4260
Na ×1 at 0.8844 0.3180 0.8141
Na ×1 at 0.0785 0.7079 0.2123
V ×1 at 0.0368 0.0274 0.0283
V ×1 at 0.2204 0.4075 0.4094
V ×1 at 0.3959 0.8292 0.8265
V ×1 at 0.5647 0.2152 0.2130
V ×1 at 0.7511 0.6061 0.6065
Se ×1 at 0.7073 0.9032 0.1026
Se ×1 at 0.8981 0.3009 0.4941
Se ×1 at 0.4851 0.5429 0.3166
Se ×1 at 0.0893 0.6943 0.8958
Se ×1 at 0.7006 0.9402 0.7387
Se ×1 at 0.3077 0.0858 0.3157
Se ×1 at 0.8879 0.3312 0.1351
Se ×1 at 0.4851 0.4919 0.7076
Se ×1 at 0.0883 0.7254 0.5347
Se ×1 at 0.2966 0.1494 0.9232
Volume 383.1 Å³ per formula unit, formation energy -0.954 eV/atom

BaCo4AlO7
Space group P6_3mc (No. 186), 26 atoms in the conventional cell
Cell: a = 5.968 Å, c = 9.761 Å
Ba ×2 at 0.3333 0.6667 0.0081
Al ×2 at 0.3333 0.6667 0.3843
Co ×6 at 0.1811 0.3621 0.6909
Co ×2 at 0.0000 0.0000 0.9402
O ×6 at 0.1802 0.3604 0.4956
O ×2 at 0.0000 0.0000 0.2385
O ×6 at 0.5144 0.0289 0.7678
Volume 150.5 Å³ per formula unit, formation energy -1.905 eV/atom
Same arrangement of atoms: BaCo4LuO7, BaCo4HoO7, BaCu4AlO7, KZn4SbO7

Na6Ca2Hf6Si5S7O48
Space group P1 (No. 1), 222 atoms in the conventional cell
Cell: a = 8.909 Å, b = 15.373 Å, c = 23.068 Å, α = 89.86 °, β = 89.71 °, γ = 89.77 °
Na: neighbours 4 to 7 O at 2.18–3.05 Å
Ca: neighbours 6 O at 2.12–2.45 Å
Hf: neighbours 6 O at 1.90–2.34 Å
Si: neighbours 4 O at 1.56–1.69 Å
S: neighbours 4 O at 1.43–1.51 Å
O: neighbours 0 to 1 S at 1.43–1.51 Å, 0 to 1 Hf at 1.90–2.34 Å, 0 to 1 Si at 1.56–1.69 Å, 0 to 3 Na at 2.18–3.05 Å, 0 to 1 Ca at 2.12–2.45 Å
Volume 1053.1 Å³ per formula unit, formation energy -2.634 eV/atom

UO2
Space group P4_2/mnm (No. 136), 6 atoms in the conventional cell
Cell: a = 5.116 Å, c = 3.620 Å
U ×2 at 0.0000 0.0000 0.0000
O ×4 at 0.3105 0.3105 0.0000
Volume 47.4 Å³ per formula unit, formation energy -3.573 eV/atom
Same arrangement of atoms: CoF2, MnF2, PmCl2, PuO2

---

## Average Li voltages between lowest structures, 0 K (±0.2 V)

composition without Li,step,Li per unit of it,voltage against Li metal (V)
TiP5O15,LiTiP5O15 to Li2TiP5O15,1 to 2,3.90

---

## Crystal structures of TiP2O7 (±7 meV/atom)

a) P2_1/c, 133.9 Å³ per formula unit, relative energy 129 meV/atom; a = 6.828 Å, b = 8.157 Å, c = 9.905 Å, β = 103.9 °
   Ti: 5 O at 1.80–1.93 Å
   P: 4 O at 1.46–1.63 Å
   O: 1 to 2 P at 1.46–1.63 Å, 0 to 1 Ti at 1.80–1.93 Å

b) P2_1, 127.8 Å³ per formula unit, relative energy 5 meV/atom; a = 4.817 Å, b = 7.931 Å, c = 6.969 Å, β = 106.2 °
   Ti: 6 O at 1.90–1.96 Å
   P: 4 O at 1.51–1.59 Å
   O: 1 to 2 P at 1.51–1.59 Å, 0 to 1 Ti at 1.90–1.96 Å

c) P-1, 123.2 Å³ per formula unit, relative energy 93 meV/atom; a = 6.318 Å, b = 6.392 Å, c = 6.878 Å, α = 86.3 °, β = 62.8 °, γ = 89.4 °
   Ti: 6 O at 1.83–2.17 Å
   P: 4 O at 1.45–1.60 Å
   O: 1 to 2 P at 1.45–1.60 Å, 0 to 2 Ti at 1.83–2.17 Å

d) P2_1/c, 126.0 Å³ per formula unit, relative energy 5 meV/atom; a = 7.079 Å, b = 8.095 Å, c = 9.334 Å, β = 109.6 °
   Ti: 6 O at 1.89–1.98 Å
   P: 4 O at 1.50–1.59 Å
   O: 1 to 2 P at 1.50–1.59 Å, 0 to 1 Ti at 1.89–1.98 Å

e) P2_1/c, 129.9 Å³ per formula unit, relative energy 0 meV/atom; a = 8.632 Å, b = 5.135 Å, c = 13.126 Å, β = 116.7 °
   Ti: 6 O at 1.91–1.95 Å
   P: 4 O at 1.50–1.59 Å
   O: 1 to 2 P at 1.50–1.59 Å, 0 to 1 Ti at 1.91–1.95 Å

f) Pa-3, 132.6 Å³ per formula unit, relative energy 24 meV/atom; a = 8.094 Å
   Ti: 6 O at 1.91 Å
   P: 4 O at 1.50–1.57 Å
   O: 1 to 2 P at 1.50–1.57 Å, 0 to 1 Ti at 1.91 Å

---

## Median bond lengths in relaxed crystals

bond: Ti–S, V–S, Cr–S, Mn–S, Fe–S, Co–S, Ni–S, Cu–S, Zn–S
neighbours: 4, 4, 4, 4, 4, 4, 4, 4, 4
average length, median (Å): 2.27, 2.18, 2.36, 2.43, 2.30, 2.31, 2.22, 2.34, 2.35
average length, middle 80% (Å): 2.24–2.42, 2.15–2.31, 2.19–2.41, 2.35–2.45, 2.24–2.38, 2.22–2.35, 2.18–2.28, 2.27–2.41, 2.32–2.37
crystals: 21, 52, 12, 79, 199, 68, 60, 586, 217
example: Ba6MgTi2S10, Tl3MgVS4, Li4CrS4, MnCrInS4, MgNi4Fe2S8, CoCr2S4, Ca3Ni2H8C10S8O26, LiCuS, AgZnPS4

---

## Relaxed crystal structures (±0.03 eV/atom)

### TiS2
Space group P1 (No. 1), 12 atoms in the conventional cell
Cell: a = 5.969 Å, b = 6.126 Å, c = 6.685 Å, α = 75.38 °, β = 70.67 °, γ = 83.13 °
Ti ×1 at 0.5699 0.7857 0.3692
Ti ×1 at 0.9983 0.0084 0.0109
Ti ×1 at 0.4389 0.2398 0.6331
Ti ×1 at 0.9861 0.3486 0.5063
S ×1 at 0.9375 0.6244 0.1880
S ×1 at 0.6188 0.5391 0.6887
S ×1 at 0.3558 0.0309 0.1186
S ×1 at 0.1955 0.9568 0.6294
S ×1 at 0.7897 0.1079 0.3529
S ×1 at 0.6653 0.9828 0.8683
S ×1 at 0.3796 0.4798 0.3161
S ×1 at 0.0648 0.3959 0.8184
Volume 55.8 Å³ per formula unit, formation energy -1.179 eV/atom

### Ti13S24
Space group P-1 (No. 2), 37 atoms in the conventional cell
Cell: a = 8.855 Å, b = 8.867 Å, c = 10.181 Å, α = 67.45 °, β = 67.36 °, γ = 83.23 °
Ti ×2 at 0.5114 0.4950 0.6661
Ti ×2 at 0.0059 0.0031 0.6582
Ti ×2 at 0.2563 0.7538 0.8299
Ti ×1 at 0.0000 0.5000 0.0000
Ti ×2 at 0.7529 0.2383 0.8327
Ti ×1 at 0.5000 0.5000 0.0000
Ti ×1 at 0.0000 0.0000 0.0000
Ti ×2 at 0.2516 0.7573 0.4947
S ×2 at 0.5440 0.7078 0.7492
S ×2 at 0.0422 0.2065 0.7502
S ×2 at 0.2928 0.9612 0.9150
S ×2 at 0.7937 0.4593 0.9128
S ×2 at 0.2087 0.5398 0.7491
S ×2 at 0.7089 0.0365 0.7507
S ×2 at 0.5390 0.7075 0.0834
S ×2 at 0.0450 0.2086 0.0833
S ×2 at 0.5389 0.7067 0.4187
S ×2 at 0.0423 0.2096 0.4146
S ×2 at 0.7952 0.4541 0.5836
S ×2 at 0.2949 0.9612 0.5809
Volume 681.0 Å³ per formula unit, formation energy -1.463 eV/atom

---

## Mg2X3TiS8 in R-3m (No. 166): X = Sc, V, Cr, Mn, Fe, Co and Ni (±3 kJ/mol per atom)

compound,a (Å),c (Å),X–S distance (Å),energy of formation (kJ/mol)
Mg2Sc3TiS8,7.479,18.143,2.56,-2638
Mg2V3TiS8,7.244,17.596,2.44,-1762
Mg2Cr3TiS8,7.212,17.523,2.42,-1692
Mg2Mn3TiS8,7.284,17.880,2.44,-1597
Mg2Fe3TiS8,7.115,16.940,2.34,-1208
Mg2Co3TiS8,7.021,17.043,2.30,-1268
Mg2Ni3TiS8,7.099,17.315,2.35,-1182

---

## Crystal structures of Ti3S4 (±1.1 kcal/mol)

a) P-3m1, 118.9 Å³ per formula unit, relative energy 19.6 kcal/mol
   Ti: 6 S at 2.41–2.54 Å
   Ti: 6 S at 2.47 Å
   S: 3 Ti at 2.41 Å
   S: 6 Ti at 2.47–2.54 Å
b) P3m1, 118.4 Å³ per formula unit, relative energy 0.0 kcal/mol
   Ti: 6 S at 2.40–2.54 Å
   Ti: 6 S at 2.39–2.55 Å
   Ti: 6 S at 2.42–2.45 Å
   S: 6 Ti at 2.54 Å
   S: 3 Ti at 2.42 Å
   S: 3 Ti at 2.40 Å
   S: 6 Ti at 2.39–2.45 Å
c) Cm, 118.4 Å³ per formula unit, relative energy 0.0 kcal/mol
   Ti: 6 S at 2.42–2.45 Å
   Ti: 6 S at 2.39–2.55 Å
   Ti: 6 S at 2.40–2.54 Å
   S: 6 Ti at 2.39–2.45 Å
   S: 3 Ti at 2.40 Å
   S: 6 Ti at 2.54 Å
   S: 3 Ti at 2.42 Å

---

## Crystal structures of Li4TiS4 (±6 kJ/mol)

A) Pnma, 167.6 Å³ per formula unit, relative energy 0.0 kJ/mol; a = 14.130 Å, b = 7.710 Å, c = 6.153 Å
   Li: 4 to 6 S at 2.39–2.84 Å
   Ti: 4 S at 2.25 Å
   S: 1 Ti at 2.25 Å, 4 to 5 Li at 2.39–2.84 Å
B) P2_1/c, 162.8 Å³ per formula unit, relative energy 24.9 kJ/mol; a = 7.485 Å, b = 7.226 Å, c = 12.038 Å, β = 90.3 °
   Li: 4 to 6 S at 2.40–2.96 Å
   Ti: 4 S at 2.24–2.27 Å
   S: 1 Ti at 2.24–2.27 Å, 4 to 5 Li at 2.40–2.96 Å
C) Cmcm, 169.6 Å³ per formula unit, relative energy 22.6 kJ/mol; a = 9.582 Å, b = 9.165 Å, c = 7.726 Å
   Li: 4 S at 2.37–2.59 Å
   Ti: 4 S at 2.26–2.27 Å
   S: 1 Ti at 2.26–2.27 Å, 4 Li at 2.37–2.59 Å

---

## Mg2TTi3S8 in R-3m (No. 166): T = Sc, Y and La (±0.7 kcal/mol per atom)

compound	a (Å)	c (Å)	T–S distance (Å)	energy of formation (kcal/mol)
Mg2ScTi3S8	7.314	18.241	2.56	-539
Mg2YTi3S8	7.349	18.665	2.68	-545
Mg2LaTi3S8	7.351	19.228	2.80	-529

---

## Mixtures of solids and their lowest-energy products at 0 K

TiS2 + Lu2S3: no products of lower energy found
HBr + NiBr2: no products of lower energy found
Al2S3 + 2 Gd ⟶ 2 Al + Gd2S3   -517 ± 20 kJ/mol
LiF + Fe: no products of lower energy found